Crystal structures (calculated, from a machine-learned potential, ±1.2 kcal/mol per atom)

### Li2NbP2O8
Space group P-1 (No. 2), 13 atoms in the conventional cell
Cell: a = 4.862 Å, b = 4.913 Å, c = 7.214 Å, α = 89.82 °, β = 89.72 °, γ = 60.60 °
Li ×2 at 0.6671 0.6725 0.6978; neighbours 4 O at 1.79–2.09 Å
Nb ×1 at 0.0000 0.0000 0.0000; neighbours 6 O at 2.01–2.07 Å
P ×2 at 0.6674 0.6620 0.2463; neighbours 4 O at 1.47–1.57 Å
O ×2 at 0.9546 0.3588 0.1700; neighbours 1 P at 1.56 Å, 1 Li at 2.01 Å, 1 Nb at 2.07 Å
O ×2 at 0.6632 0.6712 0.4494; neighbours 1 P at 1.47 Å, 1 Li at 1.79 Å
O ×2 at 0.6954 0.9440 0.1641; neighbours 1 P at 1.57 Å, 1 Nb at 2.01 Å, 1 Li at 2.09 Å
O ×2 at 0.3649 0.6790 0.1641; neighbours 1 P at 1.55 Å, 1 Li at 2.06 Å, 1 Nb at 2.07 Å
Volume 150.1 Å³ per formula unit, formation energy -776 kcal/mol

### HoFe10Mo2N
Space group Immm (No. 71), 28 atoms in the conventional cell
Cell: a = 4.773 Å, b = 8.613 Å, c = 8.677 Å
Ho ×2 at 0.0000 0.0000 0.0000; neighbours 2 N at 2.39 Å, 18 Fe at 3.06–3.28 Å, 2 Mo at 3.10 Å
Fe ×4 at 0.5000 0.0000 0.7795; neighbours 1 N at 1.91 Å, 8 Fe at 2.47–2.71 Å, 2 Mo at 2.71 Å, 2 Ho at 3.06 Å
Fe ×4 at 0.0000 0.2778 0.5000; neighbours 1 N at 1.91 Å, 8 Fe at 2.49–2.71 Å, 2 Mo at 2.67 Å, 2 Ho at 3.06 Å
Fe ×8 at 0.7500 0.2500 0.7500; neighbours 8 Fe at 2.39–2.64 Å, 2 Mo at 2.65 Å, 2 Ho at 3.28 Å
Fe ×4 at 0.0000 0.0000 0.3593; neighbours 9 Fe at 2.44–2.69 Å, 4 Mo at 2.94 Å, 1 Ho at 3.12 Å
Mo ×4 at 0.5000 0.8603 0.5000; neighbours 1 Mo at 2.41 Å, 12 Fe at 2.65–2.94 Å, 1 Ho at 3.10 Å
N ×2 at 0.5000 0.0000 0.0000; neighbours 4 Fe at 1.91 Å, 2 Ho at 2.39 Å
Volume 178.3 Å³ per formula unit, formation energy -29 kcal/mol

---

Crystal structures (±5 kJ/mol per atom)

Al7CrBi4O18
Space group P2 (No. 3), 30 atoms in the conventional cell
Cell: a = 7.736 Å, b = 5.716 Å, c = 8.096 Å, β = 90.06 °
Al ×1 at 0.5000 0.2614 0.0000; neighbours 6 O at 1.86–1.94 Å
Al ×1 at 0.0000 0.7387 0.5000; neighbours 6 O at 1.85–1.95 Å
Al ×1 at 0.5000 0.7387 0.0000; neighbours 6 O at 1.86–1.93 Å
Al ×2 at 0.8500 0.5021 0.8403; neighbours 4 O at 1.74–1.79 Å
Al ×2 at 0.3529 0.5011 0.6620; neighbours 4 O at 1.74–1.79 Å
Cr ×1 at 0.0000 0.2572 0.5000; neighbours 6 O at 1.94–2.00 Å
Bi ×2 at 0.6704 0.9981 0.6684; neighbours 6 O at 2.12–2.91 Å
Bi ×2 at 0.1733 0.9978 0.8335; neighbours 4 O at 2.13–2.38 Å
O ×2 at 0.8690 0.2488 0.7121; neighbours 1 Al at 1.79 Å, 1 Cr at 2.00 Å, 1 Bi at 2.13 Å
O ×2 at 0.3746 0.7500 0.7946; neighbours 2 Al at 1.79–1.93 Å, 2 Bi at 2.13–2.88 Å
O ×2 at 0.1297 0.7492 0.2936; neighbours 2 Al at 1.79–1.95 Å, 1 Bi at 2.12 Å
O ×2 at 0.6281 0.2505 0.2062; neighbours 2 Al at 1.79–1.94 Å, 2 Bi at 2.13–2.91 Å
O ×1 at 0.0000 0.5074 0.0000; neighbours 2 Al at 1.74 Å
O ×1 at 0.5000 0.5001 0.5000; neighbours 2 Al at 1.74 Å
O ×2 at 0.6364 0.5002 0.9135; neighbours 3 Al at 1.76–1.86 Å
O ×2 at 0.1391 0.5097 0.5906; neighbours 2 Al at 1.75–1.85 Å, 1 Cr at 1.94 Å
O ×2 at 0.6413 0.9998 0.9315; neighbours 2 Al at 1.93 Å, 2 Bi at 2.14–2.38 Å
O ×2 at 0.1456 0.9909 0.5701; neighbours 1 Al at 1.91 Å, 1 Cr at 1.98 Å, 2 Bi at 2.14–2.40 Å
Volume 358.0 Å³ per formula unit, formation energy -7647 kJ/mol

TmCoGe
Space group Pnma (No. 62), 12 atoms in the conventional cell
Cell: a = 6.772 Å, b = 4.160 Å, c = 7.156 Å
Tm ×4 at 0.5064 0.7500 0.6968; neighbours 6 Co at 2.84–3.31 Å, 6 Ge at 2.90–3.21 Å, 6 Tm at 3.47–4.16 Å
Co ×4 at 0.3474 0.7500 0.0642; neighbours 4 Ge at 2.43–2.56 Å, 6 Tm at 2.84–3.31 Å, 2 Co at 3.07 Å
Ge ×4 at 0.7066 0.7500 0.1041; neighbours 4 Co at 2.43–2.56 Å, 6 Tm at 2.90–3.21 Å
Volume 50.4 Å³ per formula unit, formation energy -221 kJ/mol

SiO2
Space group Amm2 (No. 38), 48 atoms in the conventional cell
Cell: a = 8.689 Å, b = 9.676 Å, c = 10.023 Å
Si ×8 at 0.3228 0.3412 0.3624; neighbours 4 O at 1.60–1.61 Å
Si ×8 at 0.8239 0.3373 0.6375; neighbours 4 O at 1.60 Å
O ×8 at 0.7848 0.7036 0.4856; neighbours 2 Si at 1.61 Å
O ×4 at 0.2044 0.0000 0.1585; neighbours 2 Si at 1.61 Å
O ×4 at 0.7098 0.0000 0.8232; neighbours 2 Si at 1.61 Å
O ×4 at 0.0000 0.7018 0.6689; neighbours 2 Si at 1.61 Å
O ×8 at 0.2868 0.2542 0.7363; neighbours 2 Si at 1.60 Å
O ×4 at 0.5000 0.6771 0.4053; neighbours 2 Si at 1.61 Å
Volume 52.7 Å³ per formula unit, formation energy -914 kJ/mol

LiCrHP2O7
Space group P-1 (No. 2), 24 atoms in the conventional cell
Cell: a = 6.296 Å, b = 6.477 Å, c = 6.798 Å, α = 90.40 °, β = 97.66 °, γ = 110.36 °
Li ×2 at 0.7844 0.8555 0.8681; neighbours 4 O at 1.95–2.35 Å
Cr ×2 at 0.9014 0.2846 0.6496; neighbours 6 O at 2.00–2.51 Å
P ×2 at 0.2245 0.7732 0.8414; neighbours 4 O at 1.50–1.58 Å
P ×2 at 0.3546 0.1727 0.6059; neighbours 4 O at 1.49–1.62 Å
H ×2 at 0.3589 0.5136 0.8420; neighbours 1 O at 1.01 Å
O ×2 at 0.4043 0.6611 0.9160; neighbours 1 H at 1.01 Å, 1 P at 1.58 Å, 1 Li at 2.35 Å
O ×2 at 0.8711 0.1504 0.9933; neighbours 1 P at 1.50 Å, 2 Li at 1.95–2.26 Å, 1 Cr at 2.51 Å
O ×2 at 0.3830 0.9797 0.7457; neighbours 2 P at 1.57–1.62 Å
O ×2 at 0.2246 0.2833 0.7162; neighbours 1 P at 1.52 Å, 1 Cr at 2.03 Å
O ×2 at 0.0425 0.6233 0.6865; neighbours 1 P at 1.50 Å, 2 Cr at 2.06–2.41 Å
O ×2 at 0.5953 0.3197 0.5971; neighbours 1 P at 1.49 Å, 1 Cr at 2.00 Å
O ×2 at 0.7779 0.9440 0.5910; neighbours 1 P at 1.52 Å, 1 Li at 1.97 Å, 1 Cr at 2.08 Å
Volume 128.6 Å³ per formula unit, formation energy -2652 kJ/mol